## Relaxed crystal structures (calculated, ±0.05 eV/atom)

MgCu3CrSe4
Space group P-43m (No. 215), 9 atoms in the conventional cell
Cell: a = 5.713 Å
Mg ×1 at 0.5000 0.5000 0.5000; neighbours 4 Se at 2.54 Å
Cr ×1 at 0.0000 0.0000 0.0000; neighbours 4 Se at 2.41 Å
Cu ×3 at 0.0000 0.5000 0.0000; neighbours 4 Se at 2.45 Å
Se ×4 at 0.2433 0.2433 0.2433; neighbours 1 Cr at 2.41 Å, 3 Cu at 2.45 Å, 1 Mg at 2.54 Å
Volume 186.4 Å³ per formula unit, formation energy -0.495 eV/atom
Same arrangement of atoms: Cu3HgVSe4, Cu3HgInSe4, ZnCoCu3Se4, Cu3HgGaSe4

Cu3MnCr8S16
Space group R3m (No. 160), 84 atoms in the conventional cell
Cell: a = 6.977 Å, c = 34.126 Å
Mn ×3 at 0.6667 0.3333 0.2704; neighbours 4 S at 2.34 Å
Cr ×3 at 0.0000 0.0000 0.2486; neighbours 6 S at 2.38–2.40 Å
Cr ×3 at 0.6667 0.3333 0.0840; neighbours 6 S at 2.38 Å
Cr ×9 at 0.5019 0.0039 0.0016; neighbours 6 S at 2.37–2.39 Å
Cr ×9 at 0.8357 0.6713 0.1654; neighbours 6 S at 2.36–2.39 Å
Cu ×3 at 0.3333 0.6667 0.1043; neighbours 4 S at 2.25 Å
Cu ×3 at 0.3333 0.6667 0.2292; neighbours 4 S at 2.27 Å
Cu ×3 at 0.0000 0.0000 0.0620; neighbours 4 S at 2.25 Å
S ×3 at 0.6667 0.3333 0.2016; neighbours 1 Mn at 2.35 Å, 3 Cr at 2.39 Å
S ×3 at 0.3333 0.6667 0.0384; neighbours 1 Cu at 2.25 Å, 3 Cr at 2.39 Å
S ×9 at 0.8487 0.6973 0.2940; neighbours 1 Mn at 2.34 Å, 3 Cr at 2.39 Å
S ×9 at 0.5096 0.0192 0.1261; neighbours 1 Cu at 2.26 Å, 3 Cr at 2.38 Å
S ×3 at 0.3333 0.6667 0.2960; neighbours 1 Cu at 2.28 Å, 3 Cr at 2.39 Å
S ×3 at 0.0000 0.0000 0.1279; neighbours 1 Cu at 2.25 Å, 3 Cr at 2.36 Å
S ×9 at 0.1565 0.3131 0.2065; neighbours 1 Cu at 2.27 Å, 3 Cr at 2.38–2.39 Å
S ×9 at 0.8230 0.6461 0.0412; neighbours 1 Cu at 2.25 Å, 3 Cr at 2.37–2.39 Å
Volume 479.6 Å³ per formula unit, formation energy -0.832 eV/atom
Same arrangement of atoms: Zn3MnCr8Se16, Co3NiCr8S16, Zn3CdAl8S16, Zn3Cr8FeS16

Cu2CrN3
Space group Cmc2_1 (No. 36), 24 atoms in the conventional cell
Cell: a = 8.875 Å, b = 5.331 Å, c = 5.354 Å
Cr ×4 at 0.0000 0.3383 0.4415; neighbours 4 N at 1.73–1.84 Å
Cu ×8 at 0.1519 0.1828 0.9965; neighbours 4 N at 1.96–2.00 Å
N ×8 at 0.1585 0.1672 0.3622; neighbours 1 Cr at 1.73 Å, 3 Cu at 1.96–2.00 Å
N ×4 at 0.0000 0.3563 0.7856; neighbours 2 Cr at 1.83–1.84 Å, 2 Cu at 1.99 Å
Volume 63.3 Å³ per formula unit, formation energy 0.325 eV/atom

Cu2Cr3NbS8
Space group P2_1 (No. 4), 56 atoms in the conventional cell
Cell: a = 6.967 Å, b = 11.665 Å, c = 11.473 Å, β = 93.89 °
Nb ×2 at 0.1908 0.6720 0.9066; neighbours 6 S at 2.28–2.86 Å
Nb ×2 at 0.6836 0.8341 0.6312; neighbours 6 S at 2.33–2.72 Å
Cr ×2 at 0.0540 0.1913 0.6132; neighbours 6 S at 2.38–2.53 Å
Cr ×2 at 0.5583 0.3271 0.8691; neighbours 6 S at 2.33–2.57 Å
Cr ×2 at 0.4657 0.9576 0.8439; neighbours 6 S at 2.37–2.47 Å
Cr ×2 at 0.3050 0.4732 0.6365; neighbours 6 S at 2.36–2.48 Å
Cr ×2 at 0.9567 0.9623 0.8646; neighbours 6 S at 2.34–2.60 Å
Cr ×2 at 0.8107 0.4655 0.6495; neighbours 6 S at 2.35–2.47 Å
Cu ×2 at 0.6576 0.6664 0.9073; neighbours 6 S at 2.29–2.84 Å
Cu ×2 at 0.5132 0.2152 0.5530; neighbours 4 S at 2.27–2.41 Å
Cu ×2 at 0.1026 0.3211 0.8575; neighbours 5 S at 2.25–2.53 Å
Cu ×2 at 0.1520 0.8176 0.6386; neighbours 5 S at 2.32–2.49 Å
S ×2 at 0.2334 0.8785 0.9685; neighbours 3 Cr at 2.36–2.41 Å, 1 Nb at 2.52 Å
S ×2 at 0.0482 0.3805 0.5242; neighbours 1 Cu at 2.37 Å, 3 Cr at 2.39–2.47 Å, 1 Nb at 2.72 Å
S ×2 at 0.5492 0.1347 0.9488; neighbours 1 Cu at 2.29 Å, 1 Nb at 2.41 Å, 2 Cr at 2.43 Å
S ×2 at 0.7567 0.6446 0.5454; neighbours 1 Cu at 2.28 Å, 2 Cr at 2.38–2.42 Å, 1 Nb at 2.49 Å
S ×2 at 0.6938 0.8665 0.9818; neighbours 2 Cu at 2.31–2.49 Å, 3 Cr at 2.41–2.60 Å
S ×2 at 0.5446 0.4101 0.5134; neighbours 1 Cu at 2.33 Å, 2 Cr at 2.38–2.43 Å, 1 Nb at 2.39 Å
S ×2 at 0.0435 0.1378 0.9682; neighbours 1 Nb at 2.28 Å, 1 Cr at 2.42 Å, 2 Cu at 2.47–2.53 Å
S ×2 at 0.2164 0.6491 0.5240; neighbours 2 Cu at 2.27–2.42 Å, 2 Cr at 2.42–2.48 Å
S ×2 at 0.0858 0.5208 0.7765; neighbours 2 Cr at 2.36–2.42 Å, 1 Nb at 2.39 Å, 1 Cu at 2.51 Å
S ×2 at 0.1754 0.0147 0.7227; neighbours 3 Cr at 2.38–2.53 Å, 1 Cu at 2.49 Å
S ×2 at 0.5780 0.5126 0.7809; neighbours 1 Cu at 2.35 Å, 3 Cr at 2.35–2.48 Å
S ×2 at 0.7111 0.0195 0.7257; neighbours 2 Cr at 2.35 Å, 1 Nb at 2.42 Å
S ×2 at 0.9396 0.7794 0.7811; neighbours 2 Cu at 2.32–2.84 Å, 1 Cr at 2.34 Å, 2 Nb at 2.48–2.52 Å
S ×2 at 0.8285 0.2876 0.7471; neighbours 1 Cu at 2.25 Å, 3 Cr at 2.36–2.53 Å
S ×2 at 0.4420 0.7739 0.7487; neighbours 2 Nb at 2.33–2.86 Å, 2 Cu at 2.36–2.60 Å, 1 Cr at 2.41 Å
S ×2 at 0.3378 0.2805 0.7142; neighbours 3 Cr at 2.33–2.45 Å, 2 Cu at 2.41–2.44 Å
Volume 232.6 Å³ per formula unit, formation energy -0.669 eV/atom

Cu2Cr3NbS8
Space group P1 (No. 1), 28 atoms in the conventional cell
Cell: a = 6.241 Å, b = 7.104 Å, c = 12.224 Å, α = 97.40 °, β = 94.07 °, γ = 90.16 °
Nb ×1 at 0.1554 0.7169 0.3003; neighbours 4 S at 2.26–2.33 Å
Nb ×1 at 0.3610 0.5482 0.7011; neighbours 4 S at 2.27–2.34 Å
Cr ×1 at 0.8360 0.2691 0.7159; neighbours 4 S at 2.24–2.36 Å
Cr ×1 at 0.7510 0.1199 0.9994; neighbours 6 S at 2.37–2.45 Å
Cr ×1 at 0.2417 0.8791 0.9992; neighbours 6 S at 2.36–2.46 Å
Cr ×1 at 0.6534 0.4399 0.2889; neighbours 4 S at 2.24–2.35 Å
Cr ×1 at 0.6699 0.9920 0.2856; neighbours 4 S at 2.25–2.37 Å
Cr ×1 at 0.3920 0.0424 0.7059; neighbours 4 S at 2.22–2.33 Å
Cu ×1 at 0.8484 0.8186 0.7143; neighbours 4 S at 2.24–2.37 Å
Cu ×1 at 0.0997 0.1924 0.2877; neighbours 4 S at 2.24–2.38 Å
Cu ×1 at 0.7459 0.6237 0.9986; neighbours 6 S at 2.37–2.61 Å
Cu ×1 at 0.2473 0.3629 0.0027; neighbours 6 S at 2.37–2.50 Å
S ×1 at 0.8977 0.3548 0.8993; neighbours 2 Cr at 2.25–2.41 Å, 2 Cu at 2.37–2.44 Å
S ×1 at 0.1154 0.6543 0.1137; neighbours 1 Nb at 2.26 Å, 1 Cr at 2.42 Å, 2 Cu at 2.50–2.61 Å
S ×1 at 0.9011 0.8496 0.8991; neighbours 2 Cu at 2.24–2.38 Å, 2 Cr at 2.37 Å
S ×1 at 0.0893 0.1413 0.1028; neighbours 2 Cu at 2.24–2.37 Å, 2 Cr at 2.36–2.38 Å
S ×1 at 0.8228 0.2432 0.3943; neighbours 2 Cr at 2.24 Å, 1 Cu at 2.24 Å
S ×1 at 0.1765 0.7845 0.6269; neighbours 1 Nb at 2.28 Å, 1 Cr at 2.33 Å, 1 Cu at 2.37 Å
S ×1 at 0.8144 0.7301 0.3670; neighbours 1 Nb at 2.33 Å, 2 Cr at 2.35–2.37 Å
S ×1 at 0.1703 0.2671 0.6368; neighbours 2 Cr at 2.32–2.36 Å, 1 Nb at 2.34 Å
S ×1 at 0.6803 0.0187 0.6088; neighbours 2 Cr at 2.22–2.24 Å, 1 Cu at 2.25 Å
S ×1 at 0.3417 0.9896 0.3678; neighbours 1 Nb at 2.29 Å, 1 Cu at 2.34 Å, 1 Cr at 2.35 Å
S ×1 at 0.6982 0.5255 0.6367; neighbours 1 Nb at 2.30 Å, 1 Cr at 2.31 Å, 1 Cu at 2.34 Å
S ×1 at 0.3212 0.4574 0.3623; neighbours 1 Nb at 2.30 Å, 1 Cr at 2.31 Å, 1 Cu at 2.38 Å
S ×1 at 0.5902 0.8928 0.0996; neighbours 3 Cr at 2.31–2.42 Å, 1 Cu at 2.39 Å
S ×1 at 0.4028 0.0930 0.8929; neighbours 3 Cr at 2.26–2.45 Å, 1 Cu at 2.44 Å
S ×1 at 0.5984 0.3957 0.1038; neighbours 2 Cr at 2.25–2.43 Å, 2 Cu at 2.41–2.43 Å
S ×1 at 0.3784 0.5973 0.8887; neighbours 1 Nb at 2.27 Å, 1 Cr at 2.46 Å, 2 Cu at 2.48–2.57 Å
Volume 268.0 Å³ per formula unit, formation energy -0.572 eV/atom

Cu2Cr3NbS8
Space group Pm (No. 6), 14 atoms in the conventional cell
Cell: a = 5.879 Å, b = 3.430 Å, c = 11.462 Å, β = 90.19 °
Nb ×1 at 0.5207 0.5000 0.2527; neighbours 6 S at 2.39–2.53 Å
Cr ×1 at 0.0204 0.0000 0.7583; neighbours 6 S at 2.35–2.43 Å
Cr ×1 at 0.9797 0.0000 0.2474; neighbours 6 S at 2.40–2.43 Å
Cr ×1 at 0.4857 0.5000 0.7414; neighbours 6 S at 2.35–2.44 Å
Cu ×1 at 0.5136 0.5000 0.9896; neighbours 6 S at 2.39–2.63 Å
Cu ×1 at 0.9980 0.0000 0.5105; neighbours 6 S at 2.36–2.56 Å
S ×1 at 0.1738 0.5000 0.8743; neighbours 3 Cr at 2.35–2.39 Å, 1 Cu at 2.39 Å
S ×1 at 0.8326 0.5000 0.1196; neighbours 1 Nb at 2.39 Å, 1 Cu at 2.39 Å, 2 Cr at 2.41 Å
S ×1 at 0.6663 0.0000 0.3850; neighbours 1 Cu at 2.42 Å, 1 Cr at 2.43 Å, 2 Nb at 2.44 Å
S ×1 at 0.3339 0.0000 0.6245; neighbours 3 Cr at 2.35–2.40 Å, 1 Cu at 2.36 Å
S ×1 at 0.6665 0.0000 0.8612; neighbours 3 Cr at 2.39–2.44 Å, 2 Cu at 2.43 Å
S ×1 at 0.3178 0.0000 0.1307; neighbours 1 Cr at 2.40 Å, 2 Nb at 2.51 Å, 2 Cu at 2.63 Å
S ×1 at 0.1515 0.5000 0.3650; neighbours 2 Cr at 2.40 Å, 1 Nb at 2.53 Å, 2 Cu at 2.56 Å
S ×1 at 0.8394 0.5000 0.6398; neighbours 3 Cr at 2.39–2.43 Å, 2 Cu at 2.45 Å
Volume 231.1 Å³ per formula unit, formation energy -0.784 eV/atom

Cu2Cr3NbS8
Space group P1 (No. 1), 28 atoms in the conventional cell
Cell: a = 3.467 Å, b = 11.168 Å, c = 12.505 Å, α = 91.83 °, β = 90.42 °, γ = 90.73 °
Nb ×1 at 0.9760 0.1475 0.4050; neighbours 6 S at 2.40–2.53 Å
Nb ×1 at 0.4667 0.8473 0.8980; neighbours 6 S at 2.39–2.53 Å
Cr ×1 at 0.4654 0.3148 0.1188; neighbours 6 S at 2.31–2.42 Å
Cr ×1 at 0.9732 0.2056 0.8900; neighbours 6 S at 2.35–2.43 Å
Cr ×1 at 0.9606 0.6898 0.6034; neighbours 6 S at 2.34–2.39 Å
Cr ×1 at 0.4594 0.7898 0.3782; neighbours 6 S at 2.33–2.44 Å
Cr ×1 at 0.4900 0.3437 0.6013; neighbours 6 S at 2.36–2.44 Å
Cr ×1 at 0.9555 0.6603 0.0867; neighbours 6 S at 2.32–2.46 Å
Cu ×1 at 0.9749 0.4779 0.3304; neighbours 3 S at 2.20–2.24 Å
Cu ×1 at 0.4682 0.9892 0.6801; neighbours 3 S at 2.22–2.31 Å
Cu ×1 at 0.3601 0.4847 0.8163; neighbours 4 S at 2.27–2.48 Å
Cu ×1 at 0.9657 0.0122 0.1832; neighbours 3 S at 2.23–2.34 Å
S ×1 at 0.9961 0.3162 0.7279; neighbours 3 Cr at 2.36–2.41 Å, 1 Cu at 2.48 Å
S ×1 at 0.4748 0.2168 0.2888; neighbours 2 Nb at 2.40 Å, 1 Cr at 2.42 Å
S ×1 at 0.4602 0.7138 0.2023; neighbours 3 Cr at 2.32 Å
S ×1 at 0.9585 0.7844 0.7766; neighbours 1 Cr at 2.38 Å, 2 Nb at 2.39 Å
S ×1 at 0.4772 0.3407 0.9364; neighbours 1 Cu at 2.27 Å, 3 Cr at 2.31–2.37 Å
S ×1 at 0.9595 0.1716 0.0766; neighbours 1 Cu at 2.26 Å, 3 Cr at 2.38–2.41 Å
S ×1 at 0.9539 0.6557 0.4179; neighbours 1 Cu at 2.24 Å, 3 Cr at 2.34–2.36 Å
S ×1 at 0.4651 0.8297 0.5659; neighbours 1 Cu at 2.25 Å, 3 Cr at 2.38 Å
S ×1 at 0.9875 0.3627 0.4740; neighbours 1 Cu at 2.24 Å, 2 Cr at 2.37 Å, 1 Nb at 2.53 Å
S ×1 at 0.4807 0.1310 0.5493; neighbours 1 Cu at 2.31 Å, 1 Cr at 2.44 Å, 2 Nb at 2.51 Å
S ×1 at 0.4469 0.6315 0.9535; neighbours 1 Cu at 2.35 Å, 2 Cr at 2.41–2.43 Å, 1 Nb at 2.53 Å
S ×1 at 0.9672 0.8729 0.0398; neighbours 1 Cu at 2.34 Å, 1 Cr at 2.46 Å, 2 Nb at 2.48–2.50 Å
S ×1 at 0.9693 0.4568 0.1550; neighbours 1 Cu at 2.20 Å, 3 Cr at 2.38–2.45 Å
S ×1 at 0.4643 0.0601 0.8482; neighbours 1 Cu at 2.22 Å, 2 Cr at 2.42 Å, 1 Nb at 2.48 Å
S ×1 at 0.4581 0.5553 0.6491; neighbours 1 Cu at 2.28 Å, 3 Cr at 2.37–2.42 Å
S ×1 at 0.9652 0.9382 0.3471; neighbours 1 Cu at 2.23 Å, 1 Nb at 2.43 Å, 2 Cr at 2.44 Å
Volume 242.0 Å³ per formula unit, formation energy -0.762 eV/atom

Cu2Cr3NbS8
Space group P222_1 (No. 17), 28 atoms in the conventional cell
Cell: a = 7.076 Å, b = 9.847 Å, c = 6.958 Å
Nb ×2 at 0.4762 0.5000 0.0000; neighbours 6 S at 2.39–2.56 Å
Cr ×4 at 0.7516 0.2494 0.2530; neighbours 6 S at 2.36–2.44 Å
Cr ×2 at 0.9982 0.0000 0.0000; neighbours 6 S at 2.38 Å
Cu ×2 at 0.0000 0.3620 0.7500; neighbours 4 S at 2.23–2.26 Å
Cu ×2 at 0.5000 0.1130 0.7500; neighbours 4 S at 2.25–2.29 Å
S ×4 at 0.7684 0.9902 0.7482; neighbours 1 Cu at 2.25 Å, 3 Cr at 2.36–2.39 Å
S ×4 at 0.7472 0.4971 0.2427; neighbours 1 Cu at 2.26 Å, 2 Nb at 2.39–2.56 Å, 1 Cr at 2.44 Å
S ×4 at 0.9979 0.2416 0.0212; neighbours 1 Cu at 2.23 Å, 3 Cr at 2.37 Å
S ×4 at 0.5035 0.7465 0.9878; neighbours 1 Cu at 2.29 Å, 2 Cr at 2.43 Å, 1 Nb at 2.44 Å
Volume 242.4 Å³ per formula unit, formation energy -0.865 eV/atom

* * *

## Crystal structures of Li2CuCr3O8 (±2 kcal/mol)

1) Cc, 135.4 Å³ per formula unit, relative energy 4.0 kcal/mol; a = 5.739 Å, b = 9.848 Å, c = 9.609 Å, β = 94.5 °
   Li: 4 O at 1.76–1.98 Å
   Cr: 6 O at 1.76–2.03 Å
   Cu: 5 O at 1.97–2.26 Å
   O: 2 to 3 Cr at 1.76–2.03 Å, 1 Li at 1.76–1.98 Å, 0 to 1 Cu at 1.97–2.26 Å

2) P4_1, 137.9 Å³ per formula unit, relative energy 0.0 kcal/mol; a = 8.258 Å, c = 8.091 Å
   Li: 4 O at 1.92–1.99 Å
   Cr: 6 O at 1.76–2.01 Å
   Cu: 6 O at 1.95–2.35 Å
   O: 2 to 3 Cr at 1.76–2.01 Å, 1 Li at 1.92–1.99 Å, 0 to 1 Cu at 1.95–2.35 Å

3) P1, 135.5 Å³ per formula unit, relative energy 3.5 kcal/mol; a = 5.693 Å, b = 5.711 Å, c = 5.718 Å, α = 117.1 °, β = 93.5 °, γ = 118.7 °
   Li: 4 to 6 O at 1.93–2.18 Å
   Cr: 6 O at 1.79–2.00 Å
   Cu: 4 O at 1.88–1.99 Å
   O: 2 to 3 Cr at 1.79–2.00 Å, 0 to 2 Li at 1.93–2.18 Å, 0 to 1 Cu at 1.88–1.99 Å

4) P4_3, 137.9 Å³ per formula unit, relative energy 0.0 kcal/mol; a = 8.258 Å, c = 8.091 Å
   Li: 4 O at 1.92–1.99 Å
   Cr: 6 O at 1.76–2.01 Å
   Cu: 6 O at 1.95–2.35 Å
   O: 2 to 3 Cr at 1.76–2.01 Å, 1 Li at 1.92–1.99 Å, 0 to 1 Cu at 1.95–2.35 Å

* * *

## Crystal structures of CuCrO4 (±4 kJ/mol)

a) Cmcm, 70.9 Å³ per formula unit, energy above the lowest 0.0 kJ/mol; a = 5.418 Å, b = 8.901 Å, c = 5.878 Å
   Cr: 4 O at 1.59–1.73 Å
   Cu: 6 O at 1.96–2.38 Å
   O: 1 Cr at 1.59–1.73 Å, 1 to 2 Cu at 1.96–2.38 Å

b) P2_1/c, 76.8 Å³ per formula unit, energy above the lowest 45.7 kJ/mol; a = 6.411 Å, b = 8.360 Å, c = 11.469 Å, β = 92.5 °
   Cr: 4 O at 1.61–1.73 Å
   Cu: 5 O at 1.91–2.15 Å
   O: 1 Cr at 1.61–1.73 Å, 1 to 2 Cu at 1.91–2.15 Å

* * *

## Crystal structures of Mg14CrCu (±7 meV/atom)

1) Amm2, 338.1 Å³ per formula unit, relative energy 1 meV/atom; a = 9.976 Å, b = 6.283 Å, c = 10.788 Å
   Mg: 8 to 12 Mg at 3.01–3.24 Å, 0 to 2 Cu at 2.92–3.21 Å, 0 to 2 Cr at 2.93–3.20 Å
   Cr: 10 Mg at 2.93–3.20 Å, 2 Cu at 3.14 Å
   Cu: 10 Mg at 2.92–3.21 Å, 2 Cr at 3.14 Å
2) P-6m2, 337.0 Å³ per formula unit, relative energy 0 meV/atom; a = 6.251 Å, c = 9.959 Å
   Mg: 10 to 12 Mg at 3.02–3.23 Å, 0 to 2 Cu at 3.00–3.13 Å, 0 to 2 Cr at 3.08–3.13 Å
   Cr: 12 Mg at 3.08–3.13 Å
   Cu: 12 Mg at 3.00–3.13 Å

* * *

## Relaxed crystal structure (±0.03 eV per atom)

CuCrO2
Space group R-3m (No. 166), 12 atoms in the conventional cell
Cell: a = 2.968 Å, c = 17.050 Å
Cr ×3 at 0.6667 0.3333 0.8333
Cu ×3 at 0.0000 0.0000 0.0000
O ×6 at 0.0000 0.0000 0.8920
Volume 43.4 Å³ per formula unit, formation energy -7.06 eV per formula unit
Same arrangement of atoms: AgInO2, AgLuO2, AgYbO2

* * *

## Crystal structures of Cu2Cr3O12 (±11 kJ/mol)

1) P2_1/c, 220.6 Å³ per formula unit, energy above the lowest 0.0 kJ/mol
   Cr: 4 O at 1.64–1.68 Å
   Cu: 6 O at 1.92–2.01 Å
   O: 1 Cr at 1.64–1.68 Å, 1 Cu at 1.92–2.01 Å

2) Pbcn, 228.9 Å³ per formula unit, energy above the lowest 18.9 kJ/mol
   Cr: 4 O at 1.64–1.66 Å
   Cu: 6 O at 1.93–1.95 Å
   O: 1 Cr at 1.64–1.66 Å, 1 Cu at 1.93–1.95 Å